Relaxed crystal structures (computed, ±0.7 kcal/mol per atom)

### Ho2CN2O2
Space group P-3m1 (No. 164), 7 atoms in the conventional cell
Cell: a = 3.684 Å, c = 8.119 Å
Ho ×2 at 0.3333 0.6667 0.8221
C ×1 at 0.0000 0.0000 0.5000
N ×2 at 0.0000 0.0000 0.6513
O ×2 at 0.6667 0.3333 0.8969
Volume 95.4 Å³ per formula unit, formation energy -380 kcal/mol
Same arrangement of atoms: Er2CN2O2, Gd2CN2O2, Tm2CN2O2, Dy2CN2O2

### Na2PbP2O7
Space group P-1 (No. 2), 24 atoms in the conventional cell
Cell: a = 5.466 Å, b = 6.869 Å, c = 9.313 Å, α = 105.87 °, β = 96.70 °, γ = 108.67 °
Na ×2 at 0.3504 0.6310 0.7718
Na ×2 at 0.0913 0.2855 0.9932
P ×2 at 0.4781 0.8612 0.1592
P ×2 at 0.7494 0.3625 0.6402
Pb ×2 at 0.8632 0.8687 0.6268
O ×2 at 0.3417 0.6793 0.5283
O ×2 at 0.5030 0.2015 0.6849
O ×2 at 0.0133 0.6937 0.3161
O ×2 at 0.2346 0.0236 0.8409
O ×2 at 0.3246 0.0143 0.1763
O ×2 at 0.7825 0.5929 0.7384
O ×2 at 0.3330 0.6559 0.0253
Volume 155.3 Å³ per formula unit, formation energy -657 kcal/mol

### KTaP2O8
Space group C2/m (No. 12), 24 atoms in the conventional cell
Cell: a = 8.463 Å, b = 5.220 Å, c = 7.945 Å, β = 93.30 °
K ×2 at 0.5000 0.5000 0.5000
Ta ×2 at 0.0000 0.0000 0.0000
P ×4 at 0.1400 0.5000 0.7869
O ×4 at 0.1878 0.5000 0.6122
O ×8 at 0.0389 0.2627 0.8298
O ×4 at 0.2797 0.5000 0.9230
Volume 175.2 Å³ per formula unit, formation energy -756 kcal/mol


Relaxed crystal structures (±0.05 eV per atom)

BeLa3AlS7
Space group P6_3 (No. 173), 24 atoms in the conventional cell
Cell: a = 10.105 Å, c = 5.941 Å
La ×6; neighbours 8 S at 2.78–3.60 Å
Be ×2; neighbours 4 S at 2.08–2.12 Å
Al ×2; neighbours 6 S at 2.40–2.46 Å
S ×6; neighbours 2 Al at 2.40–2.46 Å, 4 La at 3.02–3.60 Å
S ×6; neighbours 1 Be at 2.12 Å, 3 La at 2.78–2.94 Å
S ×2; neighbours 1 Be at 2.08 Å, 3 La at 2.84 Å
Volume 262.7 Å³ per formula unit, formation energy -24.04 eV per formula unit

---

MgH16I2O8
Space group Cmce (No. 64), 108 atoms in the conventional cell
Cell: a = 8.469 Å, b = 15.850 Å, c = 9.669 Å
Mg ×4; neighbours 6 O at 2.03–2.07 Å
H ×8; neighbours 1 O at 0.97 Å
H ×8; neighbours 1 O at 0.97 Å
H ×16; neighbours 1 O at 0.97 Å
H ×16; neighbours 1 O at 0.97 Å
H ×16; neighbours 1 O at 0.97 Å
I ×8
O ×8; neighbours 2 H at 0.97 Å, 1 Mg at 2.04 Å
O ×8; neighbours 2 H at 0.97 Å
O ×8; neighbours 2 H at 0.97 Å, 1 Mg at 2.07 Å
O ×8; neighbours 2 H at 0.97 Å, 1 Mg at 2.03 Å
Volume 324.5 Å³ per formula unit, formation energy -32.13 eV per formula unit